# Crystal structure (computed, machine-learned potential, ±0.05 eV per atom)

Y4Co3B6
Space group R-3m (No. 166), 39 atoms in the conventional cell
Cell: a = 5.299 Å, c = 22.015 Å
Y ×6; neighbours 6 B at 2.63 Å, 7 Y at 3.06–4.62 Å, 7 Co at 3.15–3.51 Å
Y ×6; neighbours 6 B at 2.63 Å, 8 Y at 3.06–4.59 Å, 6 Co at 3.15–3.51 Å
Co ×3; neighbours 2 Co at 2.46 Å, 12 Y at 3.51 Å
Co ×6; neighbours 6 B at 2.14 Å, 1 Co at 2.46 Å, 7 Y at 3.15 Å
B ×18; neighbours 3 B at 1.76–1.78 Å, 2 Co at 2.14 Å, 4 Y at 2.63 Å
Volume 178.4 Å³ per formula unit, formation energy -5.42 eV per formula unit
Same arrangement of atoms: Sm4Co3B6, Ce4Fe3B6, Dy4Co3B6, Er4Co3B6